## Crystal structures (computed, ±0.7 kcal/mol per atom)

### Na8Gd2O7
Space group P2_1/c (No. 14), 68 atoms in the conventional cell
Cell: a = 9.162 Å, b = 11.751 Å, c = 10.386 Å, β = 107.52 °
Na ×4 at 0.7353 0.5488 0.0448; neighbours 3 O at 2.28–2.30 Å
Na ×4 at 0.8967 0.5313 0.3558; neighbours 5 O at 2.34–2.82 Å
Na ×4 at 0.8853 0.3001 0.4639; neighbours 5 O at 2.40–2.92 Å
Na ×4 at 0.8909 0.0718 0.3895; neighbours 4 O at 2.32–2.40 Å
Na ×4 at 0.7245 0.7201 0.4345; neighbours 4 O at 2.27–2.43 Å
Na ×4 at 0.5218 0.5606 0.2273; neighbours 4 O at 2.33–2.42 Å
Na ×4 at 0.6724 0.4883 0.5149; neighbours 4 O at 2.40–2.47 Å
Na ×4 at 0.5043 0.7855 0.1329; neighbours 4 O at 2.28–2.45 Å
Gd ×4 at 0.9030 0.7985 0.2451; neighbours 4 O at 2.14–2.20 Å
Gd ×4 at 0.6784 0.2787 0.1460; neighbours 4 O at 2.16–2.19 Å
O ×4 at 0.9027 0.9011 0.0711; neighbours 1 Gd at 2.17 Å, 5 Na at 2.31–2.40 Å
O ×4 at 0.8958 0.1862 0.2003; neighbours 2 Gd at 2.19 Å, 3 Na at 2.39–2.82 Å
O ×4 at 0.8888 0.8778 0.4288; neighbours 1 Gd at 2.16 Å, 5 Na at 2.28–2.92 Å
O ×4 at 0.7205 0.6774 0.2045; neighbours 1 Gd at 2.14 Å, 5 Na at 2.28–2.55 Å
O ×4 at 0.6738 0.3984 0.3051; neighbours 1 Gd at 2.18 Å, 5 Na at 2.34–2.50 Å
O ×4 at 0.5080 0.1454 0.0790; neighbours 1 Gd at 2.17 Å, 5 Na at 2.27–2.47 Å
O ×4 at 0.6798 0.1335 0.4633; neighbours 1 Gd at 2.16 Å, 5 Na at 2.30–2.72 Å
Volume 266.6 Å³ per formula unit, formation energy -817 kcal/mol

### Na5GdO4
Space group Pmmn (No. 59), 20 atoms in the conventional cell, origin choice 2
Cell: a = 7.513 Å, b = 7.815 Å, c = 5.521 Å
Na ×8 at 0.5101 0.5582 0.2540; neighbours 4 O at 2.29–2.61 Å
Na ×2 at 0.2500 0.7500 0.7859; neighbours 4 O at 2.30–2.41 Å
Gd ×2 at 0.7500 0.7500 0.7790; neighbours 4 O at 2.15–2.18 Å
O ×4 at 0.7500 0.5148 0.9905; neighbours 1 Gd at 2.18 Å, 5 Na at 2.34–2.44 Å
O ×4 at 0.9894 0.7500 0.5665; neighbours 1 Gd at 2.15 Å, 5 Na at 2.29–2.61 Å
Volume 162.1 Å³ per formula unit, formation energy -460 kcal/mol

### NaGdO2
Space group I4_1/amd (No. 141), 16 atoms in the conventional cell, origin choice 2
Cell: a = 4.636 Å, c = 10.438 Å
Na ×4 at 0.0000 0.7500 0.1250; neighbours 6 O at 2.34–2.90 Å
Gd ×4 at 0.0000 0.2500 0.3750; neighbours 6 O at 2.32–2.34 Å
O ×8 at 0.0000 0.2500 0.1531; neighbours 3 Gd at 2.32–2.34 Å, 3 Na at 2.34–2.90 Å
Volume 56.1 Å³ per formula unit, formation energy -280 kcal/mol

### Na5GdO4
Space group Pbca (No. 61), 80 atoms in the conventional cell
Cell: a = 6.011 Å, b = 18.853 Å, c = 11.490 Å
Na ×8 at 0.1075 0.5712 0.0635; neighbours 3 O at 2.19–2.35 Å
Na ×8 at 0.5049 0.2269 0.0425; neighbours 5 O at 2.40–2.51 Å
Na ×8 at 0.8733 0.0205 0.2039; neighbours 3 O at 2.25–2.36 Å
Na ×8 at 0.0985 0.1813 0.1884; neighbours 4 O at 2.37–2.60 Å
Na ×8 at 0.6291 0.8320 0.1883; neighbours 3 O at 2.23–2.27 Å
Gd ×8 at 0.1361 0.8840 0.0417; neighbours 4 O at 2.15–2.21 Å
O ×8 at 0.8036 0.8444 0.0186; neighbours 1 Gd at 2.15 Å, 5 Na at 2.19–2.51 Å
O ×8 at 0.2799 0.7973 0.1404; neighbours 1 Gd at 2.17 Å, 5 Na at 2.26–2.51 Å
O ×8 at 0.2017 0.9819 0.1340; neighbours 1 Gd at 2.17 Å, 3 Na at 2.19–2.25 Å
O ×8 at 0.7849 0.6267 0.1335; neighbours 1 Gd at 2.21 Å, 5 Na at 2.35–2.60 Å
Volume 162.8 Å³ per formula unit, formation energy -452 kcal/mol

### Na3GdP2O8
Space group P-1 (No. 2), 84 atoms in the conventional cell
Cell: a = 5.281 Å, b = 13.807 Å, c = 14.013 Å, α = 91.08 °, β = 100.75 °, γ = 90.01 °
Na ×2 at 0.1492 0.7641 0.3040; neighbours 8 O at 2.24–3.03 Å
Na ×2 at 0.9017 0.5797 0.8911; neighbours 7 O at 2.35–2.97 Å
Na ×2 at 0.2809 0.6774 0.5564; neighbours 8 O at 2.32–2.90 Å
Na ×2 at 0.2761 0.1775 0.5561; neighbours 8 O at 2.31–2.88 Å
Na ×2 at 0.0093 0.9202 0.1088; neighbours 7 O at 2.35–2.97 Å
Na ×2 at 0.3786 0.8610 0.7614; neighbours 7 O at 2.31–2.83 Å
Na ×2 at 0.8473 0.7359 0.6962; neighbours 8 O at 2.24–3.03 Å
Na ×2 at 0.6145 0.6392 0.2387; neighbours 7 O at 2.31–2.83 Å
Na ×1 at 0.5000 0.5000 0.0000; neighbours 6 O at 2.34–2.51 Å
Na ×1 at 0.5000 0.0000 0.0000; neighbours 6 O at 2.34–2.51 Å
Gd ×2 at 0.1981 0.5135 0.3557; neighbours 9 O at 2.28–3.13 Å
Gd ×2 at 0.1534 0.0133 0.3556; neighbours 9 O at 2.28–3.17 Å
Gd ×2 at 0.3979 0.7500 1.0000; neighbours 8 O at 2.35–2.71 Å
P ×2 at 0.3706 0.6092 0.7763; neighbours 4 O at 1.52–1.55 Å
P ×2 at 0.9823 0.3482 0.8842; neighbours 4 O at 1.54 Å
P ×2 at 0.9031 0.8482 0.8842; neighbours 4 O at 1.54 Å
P ×2 at 0.2665 0.3959 0.5427; neighbours 4 O at 1.53 Å
P ×2 at 0.5920 0.8909 0.2236; neighbours 4 O at 1.52–1.55 Å
P ×2 at 0.2773 0.8961 0.5429; neighbours 4 O at 1.53 Å
O ×2 at 0.7227 0.6487 0.0807; neighbours 1 P at 1.54 Å, 1 Gd at 2.35 Å, 2 Na at 2.39–2.51 Å
O ×2 at 0.9249 0.3822 0.7786; neighbours 1 P at 1.54 Å, 3 Na at 2.31–2.83 Å, 1 Gd at 2.38 Å
O ×2 at 0.6429 0.8512 0.9194; neighbours 1 P at 1.54 Å, 1 Gd at 2.35 Å, 2 Na at 2.39–2.51 Å
O ×2 at 0.0825 0.5816 0.7495; neighbours 1 P at 1.54 Å, 1 Gd at 2.28 Å, 2 Na at 2.36–2.52 Å
O ×2 at 0.7822 0.1379 0.5641; neighbours 1 P at 1.54 Å, 3 Na at 2.24–2.71 Å, 1 Gd at 2.39 Å
O ×2 at 0.7784 0.6381 0.5642; neighbours 1 P at 1.54 Å, 3 Na at 2.24–2.73 Å, 1 Gd at 2.38 Å
O ×2 at 0.2809 0.5071 0.5438; neighbours 1 P at 1.54 Å, 1 Na at 2.36 Å, 3 Gd at 2.59–3.13 Å
O ×2 at 0.4675 0.4768 0.2507; neighbours 1 P at 1.55 Å, 1 Gd at 2.28 Å, 2 Na at 2.39–2.62 Å
O ×2 at 0.1566 0.5902 0.0492; neighbours 1 P at 1.54 Å, 3 Na at 2.37–2.54 Å, 1 Gd at 2.71 Å
O ×2 at 0.9530 0.6388 0.4089; neighbours 1 P at 1.53 Å, 1 Gd at 2.35 Å, 4 Na at 2.49–2.88 Å
O ×2 at 0.7403 0.9929 0.4559; neighbours 1 P at 1.54 Å, 1 Na at 2.36 Å, 3 Gd at 2.60–3.17 Å
O ×2 at 0.1240 0.7554 0.1139; neighbours 1 P at 1.54 Å, 1 Gd at 2.35 Å, 2 Na at 2.35–2.64 Å
O ×2 at 0.6975 0.8010 0.2782; neighbours 1 P at 1.52 Å, 4 Na at 2.31–3.03 Å
O ×2 at 0.3304 0.9184 0.2502; neighbours 1 P at 1.54 Å, 1 Gd at 2.28 Å, 2 Na at 2.36–2.52 Å
O ×2 at 0.9222 0.1472 0.4027; neighbours 1 P at 1.54 Å, 1 Gd at 2.37 Å, 4 Na at 2.54–2.74 Å
O ×2 at 0.5511 0.3755 0.1128; neighbours 1 P at 1.54 Å, 3 Na at 2.34–2.97 Å, 1 Gd at 2.37 Å
O ×2 at 0.4791 0.6464 0.4027; neighbours 1 P at 1.54 Å, 1 Gd at 2.36 Å, 4 Na at 2.53–2.75 Å
O ×2 at 0.8918 0.0904 0.0491; neighbours 1 P at 1.54 Å, 3 Na at 2.37–2.55 Å, 1 Gd at 2.71 Å
O ×2 at 0.5454 0.8625 0.5915; neighbours 1 P at 1.53 Å, 1 Gd at 2.35 Å, 4 Na at 2.48–2.90 Å
O ×2 at 0.5783 0.3006 0.2780; neighbours 1 P at 1.52 Å, 4 Na at 2.31–3.03 Å
O ×2 at 0.4392 0.1247 0.8873; neighbours 1 P at 1.54 Å, 3 Na at 2.34–2.97 Å, 1 Gd at 2.37 Å
O ×2 at 0.8560 0.8822 0.7787; neighbours 1 P at 1.54 Å, 3 Na at 2.30–2.83 Å, 1 Gd at 2.39 Å
O ×2 at 0.2196 0.0229 0.7497; neighbours 1 P at 1.55 Å, 1 Gd at 2.28 Å, 2 Na at 2.39–2.62 Å
O ×2 at 0.9889 0.2555 0.1139; neighbours 1 P at 1.54 Å, 1 Gd at 2.35 Å, 2 Na at 2.35–2.64 Å
Volume 167.3 Å³ per formula unit, formation energy -931 kcal/mol

### Na3GdP2O8
Space group C2/c (No. 15), 168 atoms in the conventional cell
Cell: a = 27.534 Å, b = 5.281 Å, c = 13.806 Å, β = 91.11 °
Na ×8 at 0.1193 0.5036 0.6391; neighbours 7 O at 2.31–2.83 Å
Na ×8 at 0.0544 0.0444 0.9203; neighbours 7 O at 2.35–2.97 Å
Na ×4 at 0.0000 0.5000 0.5000; neighbours 6 O at 2.34–2.51 Å
Na ×8 at 0.2218 0.4975 0.8225; neighbours 8 O at 2.31–2.89 Å
Na ×8 at 0.1519 0.0018 0.7642; neighbours 8 O at 2.24–3.03 Å
Gd ×4 at 0.0000 0.6022 0.7500; neighbours 8 O at 2.35–2.71 Å
Gd ×8 at 0.1778 0.9778 0.5134; neighbours 9 O at 2.28–3.15 Å
P ×8 at 0.0579 0.0398 0.6518; neighbours 4 O at 1.54 Å
P ×8 at 0.1118 0.5187 0.8909; neighbours 4 O at 1.52–1.55 Å
P ×8 at 0.2714 0.0053 0.3959; neighbours 4 O at 1.53 Å
O ×8 at 0.0564 0.4952 0.8754; neighbours 1 P at 1.54 Å, 3 Na at 2.34–2.97 Å, 1 Gd at 2.37 Å
O ×8 at 0.2179 0.9978 0.3620; neighbours 1 P at 1.54 Å, 3 Na at 2.24–2.72 Å, 1 Gd at 2.38 Å
O ×8 at 0.1107 0.0346 0.6178; neighbours 1 P at 1.54 Å, 3 Na at 2.31–2.83 Å, 1 Gd at 2.39 Å
O ×8 at 0.2987 0.7785 0.3532; neighbours 1 P at 1.54 Å, 1 Gd at 2.37 Å, 4 Na at 2.54–2.75 Å
O ×8 at 0.0403 0.3174 0.6487; neighbours 1 P at 1.54 Å, 1 Gd at 2.35 Å, 2 Na at 2.39–2.51 Å
O ×8 at 0.0246 0.8677 0.5903; neighbours 1 P at 1.54 Å, 3 Na at 2.37–2.54 Å, 1 Gd at 2.71 Å
O ×8 at 0.2956 0.2491 0.3617; neighbours 1 P at 1.53 Å, 1 Gd at 2.35 Å, 4 Na at 2.48–2.89 Å
O ×8 at 0.1390 0.4406 0.8008; neighbours 1 P at 1.52 Å, 4 Na at 2.31–3.03 Å
O ×8 at 0.1252 0.7934 0.9185; neighbours 1 P at 1.54 Å, 1 Gd at 2.28 Å, 2 Na at 2.36–2.52 Å
O ×8 at 0.0570 0.9326 0.7555; neighbours 1 P at 1.54 Å, 1 Gd at 2.35 Å, 2 Na at 2.35–2.64 Å
O ×8 at 0.1252 0.3432 0.9769; neighbours 1 P at 1.55 Å, 1 Gd at 2.28 Å, 2 Na at 2.39–2.62 Å
O ×8 at 0.2720 0.9893 0.5071; neighbours 1 P at 1.54 Å, 1 Na at 2.36 Å, 3 Gd at 2.60–3.15 Å
Volume 167.3 Å³ per formula unit, formation energy -931 kcal/mol

### NaSrGdSeO6
Space group F-43m (No. 216), 40 atoms in the conventional cell
Cell: a = 7.978 Å
Na ×4 at 0.7500 0.2500 0.7500; neighbours 12 O at 2.83 Å
Sr ×4 at 0.7500 0.7500 0.7500; neighbours 12 O at 2.83 Å
Gd ×4 at 0.5000 0.5000 0.0000; neighbours 6 O at 2.21 Å
Se ×4 at 0.5000 0.0000 0.0000; neighbours 6 O at 1.78 Å
O ×24 at 0.7769 0.0000 0.5000; neighbours 1 Se at 1.78 Å, 1 Gd at 2.21 Å, 2 Na at 2.83 Å, 2 Sr at 2.83 Å
Volume 126.9 Å³ per formula unit, formation energy -527 kcal/mol

### NaGdSiO4
Space group I4/m (No. 87), 56 atoms in the conventional cell
Cell: a = 11.674 Å, c = 5.306 Å
Na ×8 at 0.0858 0.6069 0.0000; neighbours 7 O at 2.36–2.72 Å
Gd ×8 at 0.3089 0.6213 0.5000; neighbours 8 O at 2.28–2.82 Å
Si ×8 at 0.9023 0.2376 0.5000; neighbours 4 O at 1.61–1.65 Å
O ×16 at 0.0399 0.8072 0.7574; neighbours 1 Si at 1.61 Å, 2 Gd at 2.28–2.34 Å, 1 Na at 2.72 Å
O ×8 at 0.2684 0.6939 0.0000; neighbours 1 Si at 1.64 Å, 3 Gd at 2.34–2.82 Å, 1 Na at 2.36 Å
O ×8 at 0.8964 0.3786 0.5000; neighbours 1 Si at 1.65 Å, 1 Gd at 2.40 Å, 4 Na at 2.42–2.67 Å
Volume 90.4 Å³ per formula unit, formation energy -525 kcal/mol